Relaxed crystal structures (computed, from a machine-learned potential, ±5 kJ/mol per atom)

### Sr7RuN6
Space group Pbcn (No. 60), 56 atoms in the conventional cell
Cell: a = 11.621 Å, b = 6.608 Å, c = 13.896 Å
Sr ×8 at 0.5383 0.7332 0.4791; neighbours 5 N at 2.52–3.04 Å
Sr ×8 at 0.7237 0.8644 0.1281; neighbours 5 N at 2.54–3.30 Å
Sr ×8 at 0.7933 0.6061 0.3806; neighbours 5 N at 2.48–2.85 Å
Sr ×4 at 0.5000 0.4374 0.2500; neighbours 4 N at 2.61–2.76 Å
Ru ×4 at 0.5000 0.9263 0.2500; neighbours 4 N at 1.93–1.97 Å
N ×8 at 0.6272 0.7506 0.2926; neighbours 1 Ru at 1.97 Å, 5 Sr at 2.48–2.80 Å
N ×8 at 0.6668 0.5966 0.0057; neighbours 6 Sr at 2.54–2.67 Å
N ×8 at 0.9626 0.5944 0.1410; neighbours 1 Ru at 1.93 Å, 6 Sr at 2.52–3.30 Å
Volume 266.8 Å³ per formula unit, formation energy -654 kJ/mol

### Hg6InAs4Cl7
Space group Pa-3 (No. 205), 72 atoms in the conventional cell
Cell: a = 12.055 Å
In ×4 at 0.5000 0.5000 0.0000; neighbours 6 Cl at 2.51 Å
Hg ×24 at 0.1983 0.4524 0.8152; neighbours 2 As at 2.49 Å, 3 Cl at 3.10–3.22 Å
As ×8 at 0.2341 0.2341 0.2341; neighbours 1 As at 2.42 Å, 3 Hg at 2.49 Å
As ×8 at 0.1501 0.6501 0.8499; neighbours 1 As at 2.42 Å, 3 Hg at 2.49 Å
Cl ×24 at 0.8020 0.0416 0.9494; neighbours 1 In at 2.51 Å, 3 Hg at 3.10–3.22 Å
Cl ×4 at 0.0000 0.5000 0.0000
Volume 438.0 Å³ per formula unit, formation energy -1143 kJ/mol

### Th2N2O
Space group P-3m1 (No. 164), 5 atoms in the conventional cell
Cell: a = 3.940 Å, c = 5.875 Å
Th ×2 at 0.3333 0.6667 0.2512; neighbours 4 N at 2.34–2.37 Å, 3 O at 2.71 Å
N ×2 at 0.3333 0.6667 0.6551; neighbours 4 Th at 2.34–2.37 Å
O ×1 at 0.0000 0.0000 0.0000; neighbours 6 Th at 2.71 Å
Volume 79.0 Å³ per formula unit